# Crystal structure (calculated, from a machine-learned potential, ±0.7 kcal/mol per atom)

Sr2Ca6Mn8O21
Space group P1 (No. 1), 148 atoms in the conventional cell
Cell: a = 10.788 Å, b = 10.796 Å, c = 15.223 Å, α = 90.29 °, β = 90.31 °, γ = 90.79 °
Sr: neighbours 8 to 11 O at 2.37–3.38 Å
Ca: neighbours 6 to 12 O at 2.25–3.14 Å
Mn: neighbours 4 to 6 O at 1.79–2.59 Å
O: neighbours 2 Mn at 1.79–2.59 Å, 0 to 4 Ca at 2.25–3.14 Å, 0 to 3 Sr at 2.37–3.38 Å
Volume 443.2 Å³ per formula unit, formation energy -2165 kcal/mol